## Relaxed crystal structure (calculated, machine-learned potential, ±0.05 eV/atom)

Sm3Au3Bi4
Space group I-43d (No. 220), 40 atoms in the conventional cell
Cell: a = 10.065 Å
Sm ×12 at 0.2500 0.8750 0.0000; neighbours 4 Au at 3.08 Å, 8 Bi at 3.42–3.55 Å, 8 Sm at 4.71 Å
Bi ×16 at 0.9111 0.0889 0.5889; neighbours 3 Au at 2.84 Å, 6 Sm at 3.42–3.55 Å
Au ×12 at 0.7500 0.8750 0.5000; neighbours 4 Bi at 2.84 Å, 4 Sm at 3.08 Å
Volume 254.9 Å³ per formula unit, formation energy -0.811 eV/atom

## Relaxed crystal structure (±3 kJ/mol per atom)

Ga2Te3
Space group Imm2 (No. 44), 10 atoms in the conventional cell
Cell: a = 4.133 Å, b = 12.451 Å, c = 5.959 Å
Ga ×4 at 0.0000 0.1607 0.1845; neighbours 4 Te at 2.55–2.66 Å
Te ×4 at 0.5000 0.1547 0.9028; neighbours 3 Ga at 2.64–2.66 Å
Te ×2 at 0.0000 0.0000 0.4497; neighbours 2 Ga at 2.55 Å
Volume 153.3 Å³ per formula unit, formation energy -192 kJ/mol